Relaxed crystal structures (computed, ±4 kJ/mol per atom)

Sb2Te2Se
Space group R3m (No. 160), 15 atoms in the conventional cell
Cell: a = 4.170 Å, c = 29.479 Å
Sb ×3 at 0.3333 0.6667 0.0668
Sb ×3 at 0.3333 0.6667 0.2636
Te ×3 at 0.6667 0.3333 0.1256
Te ×3 at 0.6667 0.3333 0.3305
Se ×3 at 0.0000 0.0000 0.2137
Volume 148.0 Å³ per formula unit, formation energy −70 kJ/mol
Same arrangement of atoms: Bi2Te2S

Sb4Te3Se3
Space group Cm (No. 8), 20 atoms in the conventional cell
Cell: a = 19.815 Å, b = 4.123 Å, c = 7.134 Å, β = 96.97 °
Sb ×2 at 0.9085 0.0000 0.2978
Sb ×2 at 0.9056 0.5000 0.8091
Sb ×2 at 0.5884 0.0000 0.1973
Sb ×2 at 0.5926 0.5000 0.6973
Te ×2 at 0.8183 0.0000 0.6060
Te ×2 at 0.6792 0.5000 0.3887
Te ×2 at 0.6804 0.0000 0.8978
Se ×2 at 0.9974 0.5000 0.4984
Se ×2 at 0.9990 0.0000 0.9990
Se ×2 at 0.8301 0.5000 0.1087
Volume 289.3 Å³ per formula unit, formation energy −190 kJ/mol

ThSbSe
Space group P4/nmm (No. 129), 6 atoms in the conventional cell, origin choice 2
Cell: a = 4.239 Å, c = 8.693 Å
Th ×2 at 0.7500 0.7500 0.7153
Sb ×2 at 0.7500 0.2500 0.0000
Se ×2 at 0.7500 0.7500 0.3679
Volume 78.1 Å³ per formula unit, formation energy −428 kJ/mol
Same arrangement of atoms: NpAsSe, NdSbSe, ThAsS, HfGeS

TlSbSe2
Space group Pm (No. 6), 4 atoms in the conventional cell
Cell: a = 4.563 Å, b = 4.056 Å, c = 6.420 Å, β = 106.94 °
Tl ×1 at 0.8448 0.5000 0.7887
Sb ×1 at 0.2326 0.0000 0.2775
Se ×1 at 0.6146 0.5000 0.2574
Se ×1 at 0.3080 0.0000 0.6764
Volume 113.7 Å³ per formula unit, formation energy −114 kJ/mol

Tl3SbSe3
Space group P2_13 (No. 198), 28 atoms in the conventional cell
Cell: a = 9.348 Å
Tl ×4 at 0.1948 0.3052 0.6948
Tl ×4 at 0.9499 0.5501 0.4499
Tl ×4 at 0.4099 0.0901 0.9099
Sb ×4 at 0.3033 0.3033 0.3033
Se ×12 at 0.3978 0.0519 0.2367
Volume 204.2 Å³ per formula unit, formation energy −228 kJ/mol

Tl9SbSe6
Space group P1 (No. 1), 16 atoms in the conventional cell
Cell: a = 8.382 Å, b = 8.400 Å, c = 8.676 Å, α = 118.71 °, β = 118.86 °, γ = 90.08 °
Tl ×1 at 0.0082 0.5066 0.3105
Tl ×1 at 0.1824 0.9877 0.6829
Tl ×1 at 0.9956 0.9918 0.9906
Tl ×1 at 0.3224 0.7912 0.3034
Tl ×1 at 0.4920 0.7022 0.6918
Tl ×1 at 0.5082 0.3150 0.3119
Tl ×1 at 0.7066 0.1846 0.6813
Tl ×1 at 0.7927 0.9943 0.3024
Tl ×1 at 0.0032 0.4958 0.6934
Sb ×1 at 0.5023 0.4778 0.9710
Se ×1 at 0.2809 0.2854 0.5604
Se ×1 at 0.1596 0.3397 0.9982
Se ×1 at 0.3475 0.8414 0.0005
Se ×1 at 0.7518 0.7590 0.5057
Se ×1 at 0.6395 0.1921 0.9963
Se ×1 at 0.8070 0.6355 0.9997
Volume 447.1 Å³ per formula unit, formation energy −506 kJ/mol

TlSbSe2
Space group Cm (No. 8), 8 atoms in the conventional cell
Cell: a = 6.088 Å, b = 8.695 Å, c = 4.397 Å, β = 111.23 °
Tl ×2 at 0.0643 0.5000 0.0137
Sb ×2 at 0.5389 0.5000 0.9333
Se ×4 at 0.9484 0.7732 0.5266
Volume 108.5 Å³ per formula unit, formation energy −42 kJ/mol

USbSe
Space group P4/nmm (No. 129), 6 atoms in the conventional cell, origin choice 2
Cell: a = 4.159 Å, c = 8.707 Å
U ×2 at 0.7500 0.7500 0.7101
Sb ×2 at 0.7500 0.2500 0.0000
Se ×2 at 0.7500 0.7500 0.3689
Volume 75.3 Å³ per formula unit, formation energy −352 kJ/mol
Same arrangement of atoms: ZrGeS